## Crystal structures (computed, from a machine-learned potential, ±0.03 eV/atom)

Zn3Cu2Si4O14
Space group C2/c (No. 15), 92 atoms in the conventional cell
Cell: a = 17.194 Å, b = 7.638 Å, c = 9.842 Å, β = 124.81 °
Zn ×8 at 0.6408 0.5852 0.4243; neighbours 4 O at 1.86–2.05 Å
Zn ×4 at 0.5000 0.1096 0.7500; neighbours 4 O at 1.97–1.99 Å
Cu ×4 at 0.5000 0.7313 0.7500; neighbours 4 O at 1.81–1.85 Å
Cu ×4 at 0.5000 0.5000 0.0000; neighbours 6 O at 1.82–2.43 Å
Si ×8 at 0.3208 0.7461 0.3256; neighbours 4 O at 1.58–1.65 Å
Si ×8 at 0.8815 0.3783 0.8692; neighbours 4 O at 1.62 Å
O ×8 at 0.5655 0.7625 0.4614; neighbours 1 Si at 1.63 Å, 2 Zn at 1.97–2.04 Å, 1 Cu at 2.43 Å
O ×8 at 0.4385 0.4356 0.2842; neighbours 2 Cu at 1.81 Å, 1 Zn at 2.05 Å
O ×8 at 0.5519 0.0917 0.1967; neighbours 1 Si at 1.62 Å, 1 Cu at 1.85 Å, 1 Zn at 1.99 Å
O ×8 at 0.6134 0.4097 0.5404; neighbours 1 Si at 1.65 Å, 1 Cu at 1.89 Å, 1 Zn at 1.98 Å
O ×8 at 0.2844 0.2126 0.2194; neighbours 2 Si at 1.62 Å
O ×8 at 0.6440 0.0643 0.5843; neighbours 2 Si at 1.62 Å
O ×8 at 0.1775 0.2514 0.3330; neighbours 1 Si at 1.58 Å, 1 Zn at 1.86 Å
Volume 265.3 Å³ per formula unit, formation energy -2.182 eV/atom

---

ZnCuSi4O10
Space group P4/ncc (No. 130), 64 atoms in the conventional cell, origin choice 2
Cell: a = 7.133 Å, c = 14.670 Å
Zn ×4 at 0.2500 0.7500 0.5000; neighbours 4 O at 2.10 Å
Cu ×4 at 0.2500 0.2500 0.5691; neighbours 4 O at 1.96 Å
Si ×16 at 0.9139 0.4885 0.6438; neighbours 4 O at 1.60 Å
O ×16 at 0.9872 0.3313 0.5744; neighbours 1 Si at 1.60 Å, 1 Cu at 1.96 Å, 1 Zn at 2.10 Å
O ×16 at 0.9981 0.3082 0.3763; neighbours 2 Si at 1.61 Å
O ×8 at 0.4429 0.9429 0.2500; neighbours 2 Si at 1.60 Å
Volume 186.6 Å³ per formula unit, formation energy -2.669 eV/atom

---

ZnCuSi2O6
Space group Pbca (No. 61), 80 atoms in the conventional cell
Cell: a = 5.246 Å, b = 18.203 Å, c = 8.923 Å
Zn ×8 at 0.5999 0.6245 0.6510; neighbours 6 O at 2.02–2.24 Å
Cu ×8 at 0.3952 0.1258 0.4961; neighbours 5 O at 1.90–2.40 Å
Si ×8 at 0.5926 0.2253 0.1628; neighbours 4 O at 1.61–1.65 Å
Si ×8 at 0.7267 0.5255 0.3368; neighbours 4 O at 1.61–1.64 Å
O ×8 at 0.8990 0.6879 0.9996; neighbours 1 Si at 1.61 Å, 1 Cu at 1.91 Å, 1 Zn at 2.06 Å
O ×8 at 0.3043 0.9321 0.5120; neighbours 1 Si at 1.61 Å, 1 Cu at 1.90 Å, 1 Zn at 2.08 Å
O ×8 at 0.7262 0.0637 0.8434; neighbours 1 Si at 1.62 Å, 1 Cu at 2.03 Å, 2 Zn at 2.04–2.24 Å
O ×8 at 0.9371 0.9499 0.7103; neighbours 2 Si at 1.64 Å
O ×8 at 0.9177 0.8135 0.1652; neighbours 1 Si at 1.61 Å, 2 Zn at 2.02–2.21 Å, 1 Cu at 2.11 Å
O ×8 at 0.1393 0.6937 0.2665; neighbours 2 Si at 1.63 Å, 1 Cu at 2.40 Å
Volume 106.5 Å³ per formula unit, formation energy -2.428 eV/atom

---

CuSmO2
Space group R-3m (No. 166), 12 atoms in the conventional cell
Cell: a = 3.644 Å, c = 16.995 Å
Sm ×3 at 0.6667 0.3333 0.8333; neighbours 6 O at 2.34 Å
Cu ×3 at 0.3333 0.6667 0.6667; neighbours 2 O at 1.82 Å
O ×6 at 0.3333 0.6667 0.7735; neighbours 1 Cu at 1.82 Å, 3 Sm at 2.34 Å
Volume 65.1 Å³ per formula unit, formation energy -2.595 eV/atom

---

Cu2Sm2O5
Space group Pbam (No. 55), 18 atoms in the conventional cell
Cell: a = 5.672 Å, b = 9.755 Å, c = 3.738 Å
Sm ×4 at 0.1449 0.3506 0.5000; neighbours 9 O at 2.40–2.77 Å
Cu ×4 at 0.1876 0.0934 0.0000; neighbours 5 O at 1.88–2.36 Å
O ×2 at 0.0000 0.5000 0.0000; neighbours 2 Cu at 1.99 Å, 4 Sm at 2.51 Å
O ×4 at 0.1022 0.8019 0.0000; neighbours 2 Cu at 1.94–2.36 Å, 4 Sm at 2.40–2.77 Å
O ×4 at 0.2282 0.1003 0.5000; neighbours 2 Cu at 1.88 Å, 3 Sm at 2.41–2.54 Å
Volume 103.4 Å³ per formula unit, formation energy -2.400 eV/atom

---

CuSmO3
Space group R-3c (No. 167), 30 atoms in the conventional cell
Cell: a = 5.446 Å, c = 12.667 Å
Sm ×6 at 0.6667 0.3333 0.0833; neighbours 12 O at 2.30–3.14 Å
Cu ×6 at 0.0000 0.0000 0.0000; neighbours 6 O at 1.94 Å
O ×18 at 0.9103 0.2436 0.9167; neighbours 2 Cu at 1.94 Å, 4 Sm at 2.30–3.14 Å
Volume 54.2 Å³ per formula unit, formation energy -2.189 eV/atom

* * *

Cu9Sm2Ti12O36
Space group P-3 (No. 147), 59 atoms in the conventional cell
Cell: a = 10.401 Å, c = 6.388 Å
Sm ×2 at 0.6667 0.3333 0.8290
Ti ×6 at 0.8427 0.6817 0.6623
Ti ×3 at 0.5000 0.0000 0.0000
Ti ×1 at 0.0000 0.0000 0.0000
Ti ×2 at 0.6667 0.3333 0.3403
Cu ×6 at 0.8317 0.6631 0.1603
Cu ×3 at 0.5000 0.0000 0.5000
O ×6 at 0.0440 0.2700 0.5883
O ×6 at 0.7065 0.5904 0.9107
O ×6 at 0.3737 0.9260 0.2486
O ×6 at 0.4920 0.8069 0.4862
O ×6 at 0.1650 0.1474 0.8314
O ×6 at 0.8246 0.4724 0.1476
Volume 598.5 Å³ per formula unit, formation energy -2.609 eV/atom
Same arrangement of atoms: Cu9Dy2Ti12O36, Cu9Ho2Ti12O36, Cu9Tm2Ti12O36, Cu9Gd2Ti12O36

CuSmW2O8
Space group P-1 (No. 2), 24 atoms in the conventional cell
Cell: a = 7.196 Å, b = 7.312 Å, c = 7.386 Å, α = 114.95 °, β = 116.00 °, γ = 91.00 °
Sm ×2 at 0.1770 0.2778 0.4460
Cu ×2 at 0.7663 0.2897 0.0036
W ×2 at 0.7272 0.6987 0.9706
W ×2 at 0.3487 0.8891 0.6981
O ×2 at 0.5352 0.4610 0.7403
O ×2 at 0.0580 0.3123 0.0952
O ×2 at 0.1886 0.3548 0.7959
O ×2 at 0.8237 0.3672 0.4521
O ×2 at 0.6085 0.8249 0.7356
O ×2 at 0.4851 0.8286 0.0132
O ×2 at 0.1430 0.9869 0.7996
O ×2 at 0.2832 0.9794 0.4984
Volume 153.4 Å³ per formula unit, formation energy -2.421 eV/atom

CuSmW2O8
Space group P-1 (No. 2), 24 atoms in the conventional cell
Cell: a = 7.088 Å, b = 7.277 Å, c = 7.374 Å, α = 114.27 °, β = 116.34 °, γ = 90.55 °
Sm ×2 at 0.8231 0.7188 0.5546
Cu ×2 at 0.2710 0.6969 0.0627
W ×2 at 0.7413 0.7027 0.9789
W ×2 at 0.3497 0.8898 0.7059
O ×2 at 0.4512 0.5424 0.2466
O ×2 at 0.9610 0.6933 0.9169
O ×2 at 0.8241 0.6610 0.2208
O ×2 at 0.1775 0.6340 0.5546
O ×2 at 0.2860 0.9813 0.5046
O ×2 at 0.1379 0.9845 0.8023
O ×2 at 0.4855 0.8286 0.0134
O ×2 at 0.6128 0.8204 0.7382
Volume 151.0 Å³ per formula unit, formation energy -2.420 eV/atom